Crystal structures (calculated, ±0.07 eV/atom)

### Co2NiGa
Space group I4/mmm (No. 139), 8 atoms in the conventional cell
Cell: a = 3.525 Å, c = 7.357 Å
Ga ×2 at 0.5000 0.5000 0.5000
Co ×4 at 0.0000 0.5000 0.2500
Ni ×2 at 0.0000 0.0000 0.5000
Volume 45.7 Å³ per formula unit, formation energy -0.163 eV/atom
Same arrangement of atoms: NaIn2Bi, InPb2Bi, NaCd2Tl, Li2MgAu

### U2CoNiGa10
Space group P4/mmm (No. 123), 14 atoms in the conventional cell
Cell: a = 4.208 Å, c = 13.503 Å
U ×2 at 0.5000 0.5000 0.7509
Ga ×4 at 0.0000 0.5000 0.0953
Ga ×4 at 0.0000 0.5000 0.5970
Ga ×2 at 0.0000 0.0000 0.7502
Co ×1 at 0.5000 0.5000 0.0000
Ni ×1 at 0.5000 0.5000 0.5000
Volume 239.1 Å³ per formula unit, formation energy -0.448 eV/atom

Crystal structures (±0.03 eV/atom)

### CoGa2O4
Space group Imma (No. 74), 28 atoms in the conventional cell
Cell: a = 5.767 Å, b = 5.907 Å, c = 8.327 Å
Ga ×4 at 0.5000 0.7500 0.1342; neighbours 4 O at 1.86–1.88 Å
Ga ×4 at 0.5000 0.0000 0.5000; neighbours 6 O at 1.96–2.00 Å
Co ×4 at 0.7500 0.7500 0.7500; neighbours 6 O at 2.05–2.10 Å
O ×8 at 0.7351 0.7500 0.4982; neighbours 3 Ga at 1.88–2.00 Å, 1 Co at 2.10 Å
O ×8 at 0.5000 0.9954 0.7352; neighbours 2 Ga at 1.86–1.96 Å, 2 Co at 2.05 Å
Volume 70.9 Å³ per formula unit, formation energy -2.014 eV/atom

### CoGa2O4
Space group Fd-3m (No. 227), 56 atoms in the conventional cell, origin choice 2
Cell: a = 8.319 Å
Ga ×16 at 0.5000 0.2500 0.2500; neighbours 6 O at 1.99 Å
Co ×8 at 0.1250 0.1250 0.1250; neighbours 4 O at 1.97 Å
O ×32 at 0.0120 0.2380 0.5120; neighbours 1 Co at 1.97 Å, 3 Ga at 1.99 Å
Volume 72.0 Å³ per formula unit, formation energy -2.024 eV/atom

### CoGa2O4
Space group Cm (No. 8), 112 atoms in the conventional cell
Cell: a = 10.168 Å, b = 5.882 Å, c = 19.397 Å, β = 99.76 °
Ga ×2 at 0.1532 0.0000 0.9695; neighbours 4 O at 1.88–1.93 Å
Ga ×4 at 0.3769 0.2529 0.8733; neighbours 6 O at 1.92–2.06 Å
Ga ×2 at 0.3987 0.0000 0.7161; neighbours 4 O at 1.85–1.92 Å
Ga ×2 at 0.5028 0.0000 0.0017; neighbours 6 O at 1.93–2.04 Å
Ga ×4 at 0.6218 0.2519 0.6251; neighbours 6 O at 1.94–2.01 Å
Ga ×2 at 0.6486 0.0000 0.4698; neighbours 4 O at 1.86–1.93 Å
Ga ×4 at 0.3723 0.7550 0.3751; neighbours 6 O at 1.94–2.05 Å
Ga ×2 at 0.1017 0.0000 0.7821; neighbours 4 O at 1.85–1.87 Å
Ga ×2 at 0.9985 0.0000 0.5026; neighbours 6 O at 1.93–2.06 Å
Ga ×2 at 0.9008 0.0000 0.2200; neighbours 4 O at 1.88–1.93 Å
Ga ×4 at 0.6243 0.7547 0.1244; neighbours 6 O at 1.93–2.06 Å
Ga ×2 at 0.2508 0.0000 0.2521; neighbours 6 O at 1.93–2.06 Å
Co ×2 at 0.6281 0.0000 0.8732; neighbours 6 O at 2.04–2.09 Å
Co ×2 at 0.7500 0.0000 0.7494; neighbours 6 O at 2.05–2.13 Å
Co ×2 at 0.8735 0.0000 0.6262; neighbours 6 O at 2.04–2.10 Å
Co ×2 at 0.1258 0.0000 0.3753; neighbours 6 O at 2.04–2.09 Å
Co ×2 at 0.3456 0.0000 0.5328; neighbours 4 O at 1.95–1.98 Å
Co ×2 at 0.3777 0.0000 0.1245; neighbours 6 O at 2.04–2.09 Å
Co ×2 at 0.5974 0.0000 0.2810; neighbours 4 O at 1.95–1.97 Å
Co ×2 at 0.8490 0.0000 0.0290; neighbours 4 O at 1.95–1.97 Å
O ×2 at 0.3224 0.0000 0.9366; neighbours 4 Ga at 1.93–2.06 Å
O ×2 at 0.4336 0.0000 0.8163; neighbours 3 Ga at 1.92–2.00 Å, 1 Co at 2.09 Å
O ×4 at 0.5551 0.2378 0.9369; neighbours 3 Ga at 1.89–2.01 Å, 1 Co at 2.09 Å
O ×4 at 0.6999 0.2472 0.8154; neighbours 2 Ga at 1.85–1.95 Å, 2 Co at 2.04 Å
O ×2 at 0.5622 0.0000 0.6829; neighbours 3 Ga at 1.88–2.01 Å, 1 Co at 2.12 Å
O ×2 at 0.8199 0.0000 0.9261; neighbours 2 Ga at 1.92 Å, 2 Co at 1.97–2.04 Å
O ×4 at 0.2994 0.7464 0.6839; neighbours 2 Ga at 1.85–1.97 Å, 2 Co at 2.05 Å
O ×2 at 0.6800 0.0000 0.5673; neighbours 3 Ga at 1.86–2.01 Å, 1 Co at 2.10 Å
O ×2 at 0.9398 0.0000 0.8159; neighbours 3 Ga at 1.87–2.00 Å, 1 Co at 2.13 Å
O ×2 at 0.8171 0.0000 0.4365; neighbours 4 Ga at 1.93–2.06 Å
O ×4 at 0.4497 0.7295 0.5649; neighbours 2 Ga at 1.93 Å, 2 Co at 1.95–2.04 Å
O ×2 at 0.0664 0.0000 0.6853; neighbours 3 Ga at 1.85–2.01 Å, 1 Co at 2.10 Å
O ×2 at 0.9320 0.0000 0.3182; neighbours 3 Ga at 1.88–2.02 Å, 1 Co at 2.09 Å
O ×4 at 0.5500 0.7385 0.4376; neighbours 3 Ga at 1.88–2.01 Å, 1 Co at 2.08 Å
O ×2 at 0.1718 0.0000 0.5657; neighbours 3 Ga at 1.97 Å, 1 Co at 1.98 Å
O ×4 at 0.7012 0.7314 0.3137; neighbours 2 Ga at 1.93 Å, 2 Co at 1.95–2.04 Å
O ×2 at 0.0691 0.0000 0.1863; neighbours 4 Ga at 1.93–2.06 Å
O ×2 at 0.3162 0.0000 0.4304; neighbours 2 Ga at 1.94 Å, 2 Co at 1.96–2.05 Å
O ×2 at 0.1840 0.0000 0.0678; neighbours 3 Ga at 1.88–2.01 Å, 1 Co at 2.09 Å
O ×4 at 0.3024 0.2386 0.1873; neighbours 3 Ga at 1.88–2.01 Å, 1 Co at 2.09 Å
O ×2 at 0.4257 0.0000 0.3151; neighbours 1 Co at 1.97 Å, 3 Ga at 1.98 Å
O ×4 at 0.4530 0.2324 0.0630; neighbours 2 Ga at 1.93 Å, 2 Co at 1.95–2.05 Å
O ×2 at 0.5681 0.0000 0.1791; neighbours 2 Ga at 1.93 Å, 2 Co at 1.95–2.04 Å
O ×2 at 0.6781 0.0000 0.0643; neighbours 1 Co at 1.97 Å, 3 Ga at 1.98 Å
Volume 71.5 Å³ per formula unit, formation energy -2.004 eV/atom

### CoGa2S2O2
Space group P1 (No. 1), 7 atoms in the conventional cell
Cell: a = 3.542 Å, b = 3.543 Å, c = 11.163 Å, α = 81.31 °, β = 89.09 °, γ = 61.74 °
Ga ×1 at 0.4784 0.8902 0.6111; neighbours 3 S at 2.31–2.33 Å, 1 Ga at 2.44 Å
Ga ×1 at 0.4247 0.0122 0.3895; neighbours 3 S at 2.31–2.33 Å, 1 Ga at 2.44 Å
Co ×1 at 0.0264 0.0275 0.9994; neighbours 4 O at 1.94–2.02 Å
S ×1 at 0.8376 0.1710 0.7082; neighbours 3 Ga at 2.31–2.33 Å
S ×1 at 0.0657 0.7315 0.2925; neighbours 3 Ga at 2.31–2.33 Å
O ×1 at 0.2048 0.4835 0.9410; neighbours 1 O at 1.54 Å, 2 Co at 1.94–2.02 Å
O ×1 at 0.4624 0.1841 0.0582; neighbours 1 O at 1.54 Å, 2 Co at 1.94–2.02 Å
Volume 121.8 Å³ per formula unit, formation energy -0.605 eV/atom